Relaxed crystal structure (calculated, ±0.03 eV per atom)

K2NaNbO2F4
Space group P-1 (No. 2), 20 atoms in the conventional cell
Cell: a = 5.952 Å, b = 5.958 Å, c = 8.359 Å, α = 90.09 °, β = 90.10 °, γ = 91.02 °
K ×2 at 0.4975 0.5011 0.7497; neighbours 8 F at 2.73–3.26 Å, 4 O at 2.78–3.22 Å
K ×2 at 0.9994 0.9971 0.7498; neighbours 8 F at 2.73–3.24 Å, 4 O at 2.78–3.21 Å
Na ×1 at 0.5000 0.0000 0.0000; neighbours 4 F at 2.25 Å, 2 O at 2.36 Å
Na ×1 at 0.0000 0.5000 0.5000; neighbours 4 F at 2.23 Å, 2 O at 2.39 Å
Nb ×1 at 0.0000 0.5000 0.0000; neighbours 2 O at 1.85 Å, 4 F at 2.00 Å
Nb ×1 at 0.5000 0.0000 0.5000; neighbours 2 O at 1.86 Å, 4 F at 2.00 Å
O ×2 at 0.2189 0.7196 0.9644; neighbours 1 Nb at 1.85 Å, 1 Na at 2.36 Å, 4 K at 2.78–3.22 Å
O ×2 at 0.7183 0.7810 0.5023; neighbours 1 Nb at 1.86 Å, 1 Na at 2.39 Å, 4 K at 2.94–2.99 Å
F ×2 at 0.7358 0.2343 0.4571; neighbours 1 Nb at 2.00 Å, 1 Na at 2.24 Å, 4 K at 2.73–3.26 Å
F ×2 at 0.0372 0.5433 0.2359; neighbours 1 Nb at 2.00 Å, 1 Na at 2.23 Å, 4 K at 2.75–3.23 Å
F ×2 at 0.7637 0.7344 0.9970; neighbours 1 Nb at 2.00 Å, 1 Na at 2.25 Å, 4 K at 2.94–2.99 Å
F ×2 at 0.5415 0.0459 0.7351; neighbours 1 Nb at 2.00 Å, 1 Na at 2.25 Å, 4 K at 2.73–3.25 Å
Volume 148.2 Å³ per formula unit, formation energy -29.28 eV per formula unit

Relaxed crystal structures (±0.05 eV per atom)

### RbCu4S3
Space group P4/mmm (No. 123), 8 atoms in the conventional cell
Cell: a = 3.889 Å, c = 9.391 Å
Rb ×1 at 0.5000 0.5000 0.5000
Cu ×4 at 0.5000 0.0000 0.1562
S ×2 at 0.0000 0.0000 0.2881
S ×1 at 0.5000 0.5000 0.0000
Volume 142.1 Å³ per formula unit, formation energy -4.39 eV per formula unit

---

### K3TmF6
Space group P2_1/c (No. 14), 20 atoms in the conventional cell
Cell: a = 6.241 Å, b = 6.515 Å, c = 10.755 Å, β = 124.28 °
K ×2 at 0.5000 0.5000 0.0000
K ×4 at 0.7240 0.0556 0.2438
Tm ×2 at 0.0000 0.5000 0.5000
F ×4 at 0.7536 0.7668 0.4244
F ×4 at 0.8961 0.4384 0.2764
F ×4 at 0.6719 0.3214 0.4490
Volume 180.7 Å³ per formula unit, formation energy -35.78 eV per formula unit

---

### RuH22N7Cl4O8
Space group P1 (No. 1), 42 atoms in the conventional cell
Cell: a = 7.489 Å, b = 8.376 Å, c = 9.181 Å, α = 106.49 °, β = 101.17 °, γ = 113.14 °
H ×1 at 0.4650 0.0224 0.5702
H ×1 at 0.4948 0.8785 0.4180
H ×1 at 0.3055 0.7928 0.4908
H ×1 at 0.2915 0.9189 0.3808
H ×1 at 0.4183 0.2758 0.2522
H ×1 at 0.0984 0.2189 0.2556
H ×1 at 0.7857 0.7126 0.1497
H ×1 at 0.8836 0.5738 0.0763
H ×1 at 0.5199 0.1462 0.1719
H ×1 at 0.9199 0.0364 0.2680
H ×1 at 0.2361 0.3875 0.9327
H ×1 at 0.2561 0.2104 0.9763
H ×1 at 0.0947 0.1626 0.7967
H ×1 at 0.3512 0.2731 0.8406
H ×1 at 0.9000 0.6691 0.8212
H ×1 at 0.5266 0.8615 0.9629
H ×1 at 0.7894 0.9856 0.0227
H ×1 at 0.7958 0.4369 0.7343
H ×1 at 0.7878 0.5622 0.6194
H ×1 at 0.6349 0.0205 0.8860
H ×1 at 0.6420 0.8162 0.8333
H ×1 at 0.0130 0.5783 0.7091
Ru ×1 at 0.1290 0.9187 0.1170
N ×1 at 0.3846 0.1448 0.1756
N ×1 at 0.0085 0.0764 0.2008
N ×1 at 0.8983 0.7061 0.1054
N ×1 at 0.3894 0.9029 0.4636
N ×1 at 0.2334 0.2595 0.8868
N ×1 at 0.6489 0.9218 0.9265
N ×1 at 0.8735 0.5602 0.7193
Cl ×1 at 0.8517 0.8415 0.5044
Cl ×1 at 0.6255 0.2373 0.8177
Cl ×1 at 0.2802 0.7117 0.0425
Cl ×1 at 0.2849 0.5051 0.5871
O ×1 at 0.8105 0.8966 0.6538
O ×1 at 0.2635 0.6747 0.6497
O ×1 at 0.4652 0.5261 0.6989
O ×1 at 0.1037 0.3453 0.5725
O ×1 at 0.7374 0.8822 0.3872
O ×1 at 0.0690 0.9470 0.5376
O ×1 at 0.7853 0.6416 0.4412
O ×1 at 0.3106 0.4866 0.4332
Volume 476.4 Å³ per formula unit, formation energy -13.34 eV per formula unit

---

### ZnCo2O4
Space group Pmmn (No. 59), 28 atoms in the conventional cell, origin choice 2
Cell: a = 5.556 Å, b = 9.964 Å, c = 4.809 Å
Zn ×2 at 0.7500 0.2500 0.3619
Zn ×2 at 0.7500 0.7500 0.0360
Co ×4 at 0.2500 0.9911 0.0075
Co ×4 at 0.0000 0.0000 0.5000
O ×4 at 0.2500 0.8968 0.3501
O ×4 at 0.2500 0.0960 0.6833
O ×8 at 0.0007 0.1063 0.1665
Volume 66.5 Å³ per formula unit, formation energy -9.64 eV per formula unit

---

### KAlB4H16
Space group Fddd (No. 70), 176 atoms in the conventional cell, origin choice 2
Cell: a = 9.582 Å, b = 11.755 Å, c = 14.710 Å
K ×8 at 0.3750 0.8750 0.3750
Al ×8 at 0.6250 0.1250 0.1250
B ×32 at 0.0253 0.9429 0.2734
H ×32 at 0.9463 0.0022 0.3210
H ×32 at 0.9874 0.9518 0.1960
H ×32 at 0.0146 0.8413 0.2938
H ×32 at 0.1418 0.9730 0.2917
Volume 207.1 Å³ per formula unit, formation energy -4.70 eV per formula unit

---

### Rb2LiSbI6
Space group Fm-3m (No. 225), 40 atoms in the conventional cell
Cell: a = 11.699 Å
Rb ×8 at 0.2500 0.7500 0.7500
Li ×4 at 0.5000 0.0000 0.5000
Sb ×4 at 0.5000 0.0000 0.0000
I ×24 at 0.2533 0.0000 0.5000
Volume 400.3 Å³ per formula unit, formation energy -10.63 eV per formula unit